Lowest-energy products of mixtures of solids, 0 K (calculated)

FeBr2 + CoBr2: no products of lower energy found
Ga2Te3 + MoTe2: no products of lower energy found
HgF2 + InF3: no products of lower energy found
Lu2O3 + Na: no products of lower energy found
HoCl3 + Tc: no products of lower energy found
MnCl2 + TbCl3: no products of lower energy found
TmN + Y: no products of lower energy found
DyBr3 + Tb -> DyBr2 + TbBr   −0.49 ± 0.1 eV

* * *

5 FeBr2 + 4 Ta -> 5 Fe + 2 Ta2Br5   -212 ± 40 kJ/mol
AsCl3 + 3 Cs -> As + 3 CsCl   -1006 ± 13 kJ/mol
P3N5 + 8 Sm -> 5 SmN + 3 SmP   -2363 ± 130 kJ/mol
TmCl3 + Zn: no products of lower energy found
2 TmBr3 + Mg -> MgBr2 + 2 TmBr2   -154 ± 17 kJ/mol
LuF3 + Ta: no products of lower energy found
XeF4 + 4 Hg -> Xe + 2 Hg2F2   -714 ± 17 kJ/mol
SrF2 + SiF4: no products of lower energy found
PrBr3 + EuBr3: no products of lower energy found
AgI + SnI4: no products of lower energy found

* * *

2 PF5 + 5 Be -> 2 P + 5 BeF2
Formation energies (eV): PF5 -16.811; Be 0.000; P 0.000; BeF2 -10.728.
ΔE = 2×(0.000) + 5×(-10.728) − 2×(-16.811) − 5×(0.000) ≈ -20.02 ± 0.3 eV

Ho2S3 + Rh: no products of lower energy found

* * *

Ho2Te3 + 2 Sm → Ho + HoTe + 2 SmTe   −55 ± 6 kcal/mol
3 ThS2 + 4 Dy → Th + 4 DyS + 2 ThS   −132 ± 30 kcal/mol
2 PtTe + OsTe2 → Os + 2 PtTe2   −14 ± 6 kcal/mol
3 PtTe + 3 Cd → 2 PtCd + CdTe + PtTe2   −44 ± 8 kcal/mol
Gd2Te3 + 2 Sc → 2 GdTe + Sc2Te   −20 ± 6 kcal/mol
BaSe + Cs: no products of lower energy found
LiCl + SrCl2: no products of lower energy found
NbF5 + BF3: no products of lower energy found
4 PuO2 + Np → NpO2 + 2 Pu2O3   −56 ± 6 kcal/mol
Sc2S3 + Ga2S3: no products of lower energy found